# Relaxed crystal structures (calculated, ±0.7 kcal/mol per atom)

K2Mo3O13
Space group Cmcm (No. 63), 72 atoms in the conventional cell
Cell: a = 13.551 Å, b = 12.080 Å, c = 7.576 Å
K ×8 at 0.2953 0.2839 0.2500; neighbours 8 O at 2.68–3.52 Å
Mo ×4 at 0.5000 0.1675 0.7500; neighbours 6 O at 1.71–2.26 Å
Mo ×8 at 0.1308 0.5000 0.5000; neighbours 6 O at 1.72–2.21 Å
O ×16 at 0.2086 0.6106 0.0297; neighbours 1 Mo at 1.72 Å, 2 K at 2.68–2.74 Å
O ×8 at 0.1033 0.5201 0.7500; neighbours 3 Mo at 1.95–2.26 Å, 1 K at 3.52 Å
O ×8 at 0.5000 0.1087 0.9884; neighbours 3 Mo at 1.94–2.21 Å
O ×8 at 0.6004 0.2536 0.7500; neighbours 1 Mo at 1.71 Å, 1 K at 2.68 Å
O ×4 at 0.5000 0.7670 0.7500; neighbours 2 K at 2.84 Å
O ×8 at 0.5446 0.5106 0.7500; neighbours 1 O at 1.21 Å, 1 K at 3.30 Å
Volume 310.0 Å³ per formula unit, formation energy -670 kcal/mol

KMo4O6
Space group P4/mbm (No. 127), 22 atoms in the conventional cell
Cell: a = 9.542 Å, c = 2.903 Å
K ×2 at 0.0000 0.0000 0.5000; neighbours 12 O at 2.77–3.43 Å
Mo ×4 at 0.1006 0.6006 0.0000; neighbours 4 O at 2.03–2.06 Å, 5 Mo at 2.72–2.76 Å
Mo ×4 at 0.6414 0.1414 0.5000; neighbours 5 O at 2.03–2.06 Å, 4 Mo at 2.76 Å
O ×4 at 0.2944 0.2056 0.5000; neighbours 3 Mo at 2.03–2.06 Å, 2 K at 3.43 Å
O ×8 at 0.0478 0.2423 0.0000; neighbours 3 Mo at 2.03–2.06 Å, 2 K at 2.77 Å
Volume 132.2 Å³ per formula unit, formation energy -474 kcal/mol